# Relaxed crystal structure (computed, ±0.07 eV per atom)

AcRh2Cd
Space group Fm-3m (No. 225), 16 atoms in the conventional cell
Cell: a = 6.834 Å
Ac ×4 at 0.0000 0.0000 0.0000
Cd ×4 at 0.5000 0.5000 0.5000
Rh ×8 at 0.2500 0.2500 0.7500
Volume 79.8 Å³ per formula unit, formation energy -1.35 eV per formula unit